Relaxed crystal structures (calculated, ±0.03 eV/atom)

Mn2CrSbO6
Space group P2_1/c (No. 14), 20 atoms in the conventional cell
Cell: a = 5.197 Å, b = 5.352 Å, c = 9.123 Å, β = 124.36 °
Mn ×4 at 0.7340 0.0524 0.7473; neighbours 7 O at 2.12–2.65 Å
Cr ×2 at 0.5000 0.5000 0.5000; neighbours 6 O at 1.97–2.02 Å
Sb ×2 at 0.0000 0.0000 0.5000; neighbours 6 O at 1.97–1.99 Å
O ×4 at 0.6292 0.1917 0.4397; neighbours 1 Sb at 1.97 Å, 1 Cr at 1.97 Å, 3 Mn at 2.13–2.65 Å
O ×4 at 0.2536 0.1946 0.0659; neighbours 1 Sb at 1.97 Å, 1 Cr at 1.99 Å, 2 Mn at 2.13–2.48 Å
O ×4 at 0.8711 0.0542 0.2513; neighbours 1 Sb at 1.99 Å, 1 Cr at 2.02 Å, 2 Mn at 2.12–2.22 Å
Volume 104.7 Å³ per formula unit, formation energy −2.034 eV/atom

Mn3Cr3Sb2O16
Space group P1 (No. 1), 24 atoms in the conventional cell
Cell: a = 5.726 Å, b = 5.749 Å, c = 9.087 Å, α = 88.91 °, β = 89.97 °, γ = 60.40 °
Mn ×1 at 0.1675 0.6578 0.2098; neighbours 6 O at 1.87–1.94 Å
Mn ×1 at 0.3369 0.8329 0.7132; neighbours 6 O at 1.88–1.94 Å
Mn ×1 at 0.8328 0.8326 0.7122; neighbours 6 O at 1.88–1.94 Å
Cr ×1 at 0.1781 0.1560 0.2205; neighbours 6 O at 1.82–2.00 Å
Cr ×1 at 0.6606 0.1681 0.2080; neighbours 6 O at 1.95–1.99 Å
Cr ×1 at 0.8316 0.3390 0.7127; neighbours 6 O at 1.95–1.98 Å
Sb ×1 at 0.3336 0.3364 0.4924; neighbours 6 O at 1.93–2.05 Å
Sb ×1 at 0.6713 0.6618 0.9914; neighbours 6 O at 1.92–2.06 Å
O ×1 at 0.1671 0.1647 0.6010; neighbours 1 Mn at 1.93 Å, 1 Sb at 1.94 Å, 1 Cr at 1.96 Å
O ×1 at 0.4732 0.0380 0.3417; neighbours 2 Cr at 1.84–1.99 Å, 1 Sb at 2.05 Å
O ×1 at 0.3149 0.3400 0.1049; neighbours 1 Mn at 1.87 Å, 2 Cr at 1.90–1.95 Å
O ×1 at 0.0098 0.9901 0.3067; neighbours 2 Cr at 1.82–1.95 Å, 1 Mn at 1.90 Å
O ×1 at 0.0064 0.9892 0.8115; neighbours 2 Mn at 1.88 Å, 1 Cr at 1.95 Å
O ×1 at 0.6721 0.1640 0.5987; neighbours 1 Mn at 1.93 Å, 1 Sb at 1.93 Å, 1 Cr at 1.97 Å
O ×1 at 0.0356 0.4823 0.3381; neighbours 1 Mn at 1.91 Å, 1 Cr at 1.97 Å, 1 Sb at 2.03 Å
O ×1 at 0.4744 0.4851 0.3351; neighbours 1 Mn at 1.90 Å, 1 Cr at 1.99 Å, 1 Sb at 2.01 Å
O ×1 at 0.8427 0.3255 0.0980; neighbours 1 Sb at 1.92 Å, 2 Cr at 1.95–2.00 Å
O ×1 at 0.1652 0.6725 0.6017; neighbours 2 Mn at 1.94 Å, 1 Sb at 1.97 Å
O ×1 at 0.5114 0.5277 0.8386; neighbours 1 Mn at 1.89 Å, 1 Cr at 1.98 Å, 1 Sb at 2.02 Å
O ×1 at 0.9625 0.5289 0.8373; neighbours 1 Mn at 1.88 Å, 1 Cr at 1.97 Å, 1 Sb at 2.03 Å
O ×1 at 0.6588 0.6829 0.6063; neighbours 2 Mn at 1.88 Å, 1 Cr at 1.95 Å
O ×1 at 0.3370 0.8280 0.1024; neighbours 1 Mn at 1.94 Å, 1 Sb at 1.96 Å, 1 Cr at 1.98 Å
O ×1 at 0.5199 0.9642 0.8341; neighbours 2 Mn at 1.92 Å, 1 Sb at 2.06 Å
O ×1 at 0.8366 0.8321 0.0994; neighbours 1 Mn at 1.92 Å, 1 Sb at 1.94 Å, 1 Cr at 1.97 Å
Volume 260.0 Å³ per formula unit, formation energy −1.841 eV/atom

Mn3Cr2Si3O12
Space group Ia-3d (No. 230), 160 atoms in the conventional cell
Cell: a = 11.715 Å
Mn ×24 at 0.5000 0.7500 0.1250; neighbours 8 O at 2.27–2.39 Å
Cr ×16 at 0.7500 0.7500 0.7500; neighbours 6 O at 1.97 Å
Si ×24 at 0.5000 0.7500 0.3750; neighbours 4 O at 1.64 Å
O ×96 at 0.0515 0.6557 0.0358; neighbours 1 Si at 1.64 Å, 1 Cr at 1.97 Å, 2 Mn at 2.27–2.39 Å
Volume 201.0 Å³ per formula unit, formation energy −2.682 eV/atom
Same arrangement of atoms: Li3Ni2Ge3O12, Cd3Al2Ge3O12, La3Sc2Ga3O12, Y3Sc2Al3O12

Sr2MnCrO6
Space group Aem2 (No. 39), 40 atoms in the conventional cell
Cell: a = 5.382 Å, b = 10.756 Å, c = 7.581 Å
Sr ×4 at 0.9998 0.2500 0.2484; neighbours 12 O at 2.64–2.72 Å
Sr ×4 at 0.5000 0.0000 0.7483; neighbours 12 O at 2.65–2.73 Å
Mn ×4 at 0.5018 0.2500 0.9983; neighbours 6 O at 1.86–1.93 Å
Cr ×4 at 0.0000 0.0000 0.9916; neighbours 6 O at 1.81–1.98 Å
O ×4 at 0.0000 0.0000 0.7526; neighbours 2 Cr at 1.81–1.98 Å, 4 Sr at 2.69 Å
O ×4 at 0.5022 0.2500 0.2522; neighbours 2 Mn at 1.87–1.93 Å, 4 Sr at 2.68–2.70 Å
O ×8 at 0.2580 0.3743 0.5016; neighbours 1 Mn at 1.86 Å, 1 Cr at 1.94 Å, 4 Sr at 2.65–2.72 Å
O ×8 at 0.2437 0.3749 0.0027; neighbours 1 Cr at 1.88 Å, 1 Mn at 1.93 Å, 4 Sr at 2.64–2.73 Å
Volume 109.7 Å³ per formula unit, formation energy −2.575 eV/atom

Tb2MnCrO6
Space group P2_1/c (No. 14), 20 atoms in the conventional cell
Cell: a = 5.298 Å, b = 5.661 Å, c = 9.073 Å, β = 125.27 °
Tb ×4 at 0.7316 0.5719 0.2494; neighbours 9 O at 2.26–3.17 Å
Mn ×2 at 0.0000 0.5000 0.0000; neighbours 6 O at 1.91–2.10 Å
Cr ×2 at 0.5000 0.5000 0.5000; neighbours 6 O at 1.96–2.02 Å
O ×4 at 0.2524 0.8142 0.0551; neighbours 1 Cr at 1.96 Å, 1 Mn at 2.10 Å, 3 Tb at 2.26–2.62 Å
O ×4 at 0.3634 0.1970 0.5517; neighbours 1 Cr at 2.02 Å, 1 Mn at 2.03 Å, 3 Tb at 2.30–2.58 Å
O ×4 at 0.8600 0.9643 0.2543; neighbours 1 Mn at 1.91 Å, 1 Cr at 1.98 Å, 3 Tb at 2.27–3.17 Å
Volume 111.1 Å³ per formula unit, formation energy −3.090 eV/atom

Mn3Cr2Te3O16
Space group Cm (No. 8), 48 atoms in the conventional cell
Cell: a = 10.867 Å, b = 5.910 Å, c = 8.918 Å, β = 93.54 °
Mn ×2 at 0.3296 0.5000 0.2063; neighbours 6 O at 2.11–2.21 Å
Mn ×4 at 0.4148 0.2497 0.7037; neighbours 6 O at 1.92–2.25 Å
Cr ×2 at 0.1769 0.5000 0.4993; neighbours 6 O at 1.91–2.11 Å
Cr ×2 at 0.3479 0.0000 0.9736; neighbours 6 O at 1.89–2.47 Å
Te ×4 at 0.0811 0.7499 0.2135; neighbours 6 O at 1.86–2.00 Å
Te ×2 at 0.1676 0.0000 0.7143; neighbours 6 O at 1.91–1.98 Å
O ×4 at 0.0980 0.7512 0.6012; neighbours 1 Te at 1.91 Å, 1 Cr at 1.96 Å, 1 Mn at 2.24 Å
O ×2 at 0.0231 0.5000 0.3428; neighbours 2 Te at 2.00 Å, 1 Cr at 2.11 Å
O ×2 at 0.1430 0.5000 0.0928; neighbours 2 Te at 1.97 Å, 1 Mn at 2.21 Å
O ×2 at 0.0133 0.0000 0.3257; neighbours 2 Te at 1.95 Å, 1 Mn at 2.20 Å
O ×2 at 0.0101 0.0000 0.8064; neighbours 1 Te at 1.94 Å, 2 Mn at 2.00 Å
O ×4 at 0.2248 0.7279 0.3388; neighbours 1 Te at 1.87 Å, 1 Cr at 2.06 Å, 1 Mn at 2.16 Å
O ×2 at 0.1534 0.0000 0.1033; neighbours 2 Te at 1.97 Å, 1 Cr at 2.47 Å
O ×2 at 0.3385 0.5000 0.5965; neighbours 1 Cr at 1.91 Å, 2 Mn at 1.92 Å
O ×4 at 0.2545 0.2116 0.8504; neighbours 1 Cr at 1.91 Å, 1 Te at 1.95 Å, 1 Mn at 2.25 Å
O ×2 at 0.3193 0.0000 0.6030; neighbours 1 Te at 1.98 Å, 2 Mn at 1.99 Å
O ×4 at 0.4298 0.2448 0.1031; neighbours 1 Te at 1.86 Å, 1 Cr at 2.02 Å, 1 Mn at 2.11 Å
O ×2 at 0.4694 0.0000 0.8302; neighbours 1 Cr at 1.89 Å, 2 Mn at 1.93 Å
Volume 285.9 Å³ per formula unit, formation energy −1.529 eV/atom

Mn3Cr3Te2O16
Space group P1 (No. 1), 24 atoms in the conventional cell
Cell: a = 5.782 Å, b = 5.814 Å, c = 9.024 Å, α = 88.90 °, β = 89.85 °, γ = 60.36 °
Mn ×1 at 0.8291 0.8300 0.2114; neighbours 6 O at 1.85–1.99 Å
Mn ×1 at 0.6722 0.1633 0.7075; neighbours 6 O at 1.87–2.22 Å
Mn ×1 at 0.1725 0.6585 0.7126; neighbours 6 O at 1.86–1.98 Å
Cr ×1 at 0.8271 0.3394 0.2111; neighbours 6 O at 1.93–2.00 Å
Cr ×1 at 0.3342 0.8310 0.2100; neighbours 6 O at 1.93–2.01 Å
Cr ×1 at 0.1766 0.1652 0.7110; neighbours 6 O at 1.94–2.02 Å
Te ×1 at 0.6710 0.6591 0.4870; neighbours 6 O at 1.88–1.98 Å
Te ×1 at 0.3273 0.3370 0.9889; neighbours 6 O at 1.89–1.99 Å
O ×1 at 0.8388 0.3343 0.5933; neighbours 1 Te at 1.88 Å, 1 Mn at 1.97 Å, 1 Cr at 2.00 Å
O ×1 at 0.5196 0.5207 0.3466; neighbours 1 Te at 1.94 Å, 2 Cr at 1.98 Å
O ×1 at 0.6685 0.6766 0.1059; neighbours 1 Mn at 1.85 Å, 2 Cr at 1.93 Å
O ×1 at 0.9933 0.9927 0.3063; neighbours 1 Mn at 1.86 Å, 2 Cr at 1.93 Å
O ×1 at 0.0022 0.9875 0.8039; neighbours 2 Mn at 1.87 Å, 1 Cr at 1.94 Å
O ×1 at 0.3511 0.8223 0.6006; neighbours 1 Te at 1.91 Å, 1 Mn at 1.98 Å, 1 Cr at 2.02 Å
O ×1 at 0.9607 0.5250 0.3393; neighbours 1 Mn at 1.91 Å, 1 Te at 1.98 Å, 1 Cr at 1.99 Å
O ×1 at 0.5275 0.9570 0.3418; neighbours 1 Mn at 1.93 Å, 1 Te at 1.98 Å, 1 Cr at 2.01 Å
O ×1 at 0.1622 0.1751 0.0947; neighbours 1 Te at 1.89 Å, 2 Cr at 1.99–2.01 Å
O ×1 at 0.8418 0.8078 0.5955; neighbours 1 Te at 1.89 Å, 2 Mn at 1.97–2.08 Å
O ×1 at 0.4775 0.0491 0.8496; neighbours 1 Te at 1.94 Å, 1 Cr at 1.97 Å, 1 Mn at 2.01 Å
O ×1 at 0.0376 0.4846 0.8380; neighbours 1 Mn at 1.91 Å, 1 Te at 1.99 Å, 1 Cr at 2.00 Å
O ×1 at 0.3413 0.3437 0.6088; neighbours 2 Mn at 1.86–1.88 Å, 1 Cr at 1.94 Å
O ×1 at 0.6508 0.1738 0.0999; neighbours 1 Te at 1.90 Å, 1 Mn at 1.99 Å, 1 Cr at 2.00 Å
O ×1 at 0.4561 0.5099 0.8514; neighbours 2 Mn at 1.89–2.22 Å, 1 Te at 1.95 Å
O ×1 at 0.1614 0.6568 0.1006; neighbours 1 Te at 1.92 Å, 1 Mn at 1.95 Å, 1 Cr at 2.01 Å
Volume 263.6 Å³ per formula unit, formation energy −1.725 eV/atom

Mn3Cr2Ti3O16
Space group Cm (No. 8), 48 atoms in the conventional cell
Cell: a = 9.958 Å, b = 5.776 Å, c = 8.703 Å, β = 90.32 °
Ti ×4 at 0.0800 0.7503 0.7897; neighbours 6 O at 1.92–2.00 Å, 2 Mn at 2.86–2.89 Å, 2 Ti at 2.88 Å
Ti ×2 at 0.6604 0.5000 0.2937; neighbours 6 O at 1.89–2.01 Å, 2 Mn at 2.85 Å
Mn ×2 at 0.3282 0.5000 0.7902; neighbours 6 O at 1.87–1.95 Å, 4 Ti at 2.86–2.89 Å
Mn ×4 at 0.9153 0.7443 0.2888; neighbours 6 O at 1.88–1.95 Å, 1 Ti at 2.85 Å
Cr ×2 at 0.1733 0.5000 0.5116; neighbours 6 O at 1.84–1.93 Å
Cr ×2 at 0.8339 0.5000 0.0142; neighbours 6 O at 1.89–1.96 Å
O ×4 at 0.0844 0.7459 0.3995; neighbours 1 Ti at 1.89 Å, 1 Cr at 1.93 Å, 1 Mn at 1.94 Å
O ×2 at 0.0253 0.5000 0.6547; neighbours 1 Cr at 1.93 Å, 2 Ti at 1.94 Å
O ×2 at 0.1684 0.5000 0.9039; neighbours 1 Mn at 1.88 Å, 2 Ti at 1.96 Å
O ×2 at 0.4944 0.5000 0.6821; neighbours 1 Mn at 1.91 Å, 2 Ti at 1.92 Å
O ×2 at 0.4946 0.5000 0.1824; neighbours 1 Ti at 1.91 Å, 2 Mn at 1.92 Å
O ×4 at 0.2437 0.7133 0.6594; neighbours 1 Mn at 1.87 Å, 1 Cr at 1.91 Å, 1 Ti at 2.00 Å
O ×2 at 0.6709 0.5000 0.8965; neighbours 1 Cr at 1.91 Å, 2 Ti at 1.94 Å
O ×2 at 0.3280 0.5000 0.3960; neighbours 1 Cr at 1.84 Å, 2 Mn at 1.95 Å
O ×4 at 0.7655 0.7160 0.1585; neighbours 1 Mn at 1.88 Å, 1 Cr at 1.90 Å, 1 Ti at 2.01 Å
O ×2 at 0.8381 0.5000 0.4011; neighbours 2 Mn at 1.88 Å, 1 Ti at 2.00 Å
O ×4 at 0.9128 0.7436 0.9006; neighbours 1 Cr at 1.89 Å, 1 Ti at 1.93 Å, 1 Mn at 1.95 Å
O ×2 at 0.9807 0.5000 0.1648; neighbours 2 Mn at 1.89 Å, 1 Cr at 1.96 Å
Volume 250.3 Å³ per formula unit, formation energy −2.309 eV/atom